## Crystal structures (computed, ±0.03 eV per atom)

BNCl
Space group Pnma (No. 62), 36 atoms in the conventional cell
Cell: a = 13.812 Å, b = 12.578 Å, c = 3.744 Å
B ×4 at 0.0744 0.2500 0.9335
B ×8 at 0.9155 0.1524 0.2218
N ×4 at 0.8702 0.2500 0.3049
N ×8 at 0.0043 0.1790 0.0520
Cl ×4 at 0.1859 0.2500 0.7316
Cl ×8 at 0.8735 0.0243 0.3010
Volume 54.2 Å³ per formula unit, formation energy -1.02 eV per formula unit

---

Sr2BN2Cl
Space group Pnma (No. 62), 24 atoms in the conventional cell
Cell: a = 12.363 Å, b = 4.150 Å, c = 9.179 Å
Sr ×4 at 0.5870 0.2500 0.8820
Sr ×4 at 0.8297 0.7500 0.9428
B ×4 at 0.1658 0.7500 0.3280
N ×4 at 0.7145 0.7500 0.3020
N ×4 at 0.1221 0.7500 0.4628
Cl ×4 at 0.0615 0.7500 0.8554
Volume 117.7 Å³ per formula unit, formation energy -10.02 eV per formula unit

---

Na11B21Cl2O36
Space group Cc (No. 9), 280 atoms in the conventional cell
Cell: a = 15.529 Å, b = 8.727 Å, c = 23.627 Å, β = 99.19 °
Na: neighbours 3 to 6 O at 2.20–3.03 Å, 1 to 2 Cl at 2.59–3.19 Å
B: neighbours 3 to 4 O at 1.34–1.51 Å
Cl: neighbours 6 Na at 2.59–3.19 Å
O: neighbours 2 B at 1.34–1.51 Å, 0 to 3 Na at 2.20–3.03 Å
Volume 790.2 Å³ per formula unit, formation energy -184.60 eV per formula unit

---

NaPb4B10Cl2O19
Space group Pc (No. 7), 72 atoms in the conventional cell
Cell: a = 6.583 Å, b = 11.443 Å, c = 13.185 Å, β = 119.75 °
Na ×2 at 0.3805 0.7666 0.0056
B ×2 at 0.4297 0.7381 0.2358
B ×2 at 0.9444 0.7599 0.7511
B ×2 at 0.4695 0.5406 0.1634
B ×2 at 0.1211 0.9574 0.8266
B ×2 at 0.2517 0.5640 0.2730
B ×2 at 0.6851 0.9299 0.7190
B ×2 at 0.8604 0.5410 0.7029
B ×2 at 0.4303 0.9573 0.2845
B ×2 at 0.5263 0.4901 0.9956
B ×2 at 0.5021 0.0210 0.9919
Pb ×2 at 0.9371 0.2111 0.7538
Pb ×2 at 0.4507 0.2879 0.2616
Pb ×2 at 0.9641 0.5256 0.4621
Pb ×2 at 0.9780 0.0125 0.5320
Cl ×2 at 0.1497 0.7588 0.5323
Cl ×2 at 0.9605 0.7165 0.9828
O ×2 at 0.6663 0.5383 0.7283
O ×2 at 0.1845 0.9631 0.2587
O ×2 at 0.2914 0.6940 0.2760
O ×2 at 0.7250 0.8002 0.7187
O ×2 at 0.7539 0.8319 0.0583
O ×2 at 0.5371 0.6646 0.1939
O ×2 at 0.1333 0.8347 0.7972
O ×2 at 0.2689 0.5099 0.1764
O ×2 at 0.8934 0.9863 0.8117
O ×2 at 0.3826 0.5301 0.0354
O ×2 at 0.2883 0.9713 0.9528
O ×2 at 0.4544 0.4838 0.8803
O ×2 at 0.6611 0.0305 0.1069
O ×2 at 0.7570 0.5326 0.5731
O ×2 at 0.5777 0.9473 0.4146
O ×2 at 0.0234 0.5548 0.2626
O ×2 at 0.4875 0.9407 0.7375
O ×2 at 0.9965 0.6478 0.7429
O ×2 at 0.4678 0.8538 0.2296
Volume 431.2 Å³ per formula unit, formation energy -82.30 eV per formula unit

---

NdB4ClO8
Space group Cc (No. 9), 56 atoms in the conventional cell
Cell: a = 6.497 Å, b = 11.136 Å, c = 9.541 Å, β = 107.35 °
Nd ×4 at 0.9887 0.7908 0.5049
B ×4 at 0.6814 0.5482 0.5793
B ×4 at 0.1051 0.7476 0.1504
B ×4 at 0.3417 0.5877 0.6227
B ×4 at 0.0228 0.5391 0.0595
Cl ×4 at 0.1304 0.1766 0.3078
O ×4 at 0.8801 0.2138 0.5988
O ×4 at 0.1130 0.5696 0.5523
O ×4 at 0.4757 0.5104 0.5633
O ×4 at 0.8076 0.5440 0.0512
O ×4 at 0.1454 0.6406 0.0755
O ×4 at 0.7542 0.6597 0.6269
O ×4 at 0.4024 0.5884 0.7822
O ×4 at 0.1170 0.7270 0.3019
Volume 164.7 Å³ per formula unit, formation energy -35.12 eV per formula unit

---

Pb4B10Cl2O19
Space group Pnn2 (No. 34), 70 atoms in the conventional cell
Cell: a = 11.333 Å, b = 11.434 Å, c = 6.519 Å
B ×4 at 0.8208 0.7687 0.1466
B ×4 at 0.7320 0.9571 0.0368
B ×4 at 0.9957 0.7495 0.3721
B ×4 at 0.7022 0.1803 0.9978
B ×4 at 0.7171 0.7873 0.8129
Pb ×4 at 0.0408 0.7436 0.8492
Pb ×4 at 0.7386 0.5246 0.0124
Cl ×2 at 0.5000 0.5000 0.2454
Cl ×2 at 0.0000 0.5000 0.9686
O ×4 at 0.9490 0.7816 0.1878
O ×4 at 0.7595 0.8784 0.1895
O ×4 at 0.8163 0.7378 0.9291
O ×4 at 0.7112 0.9170 0.8431
O ×4 at 0.9254 0.7073 0.5247
O ×4 at 0.7713 0.6766 0.2765
O ×4 at 0.7749 0.2705 0.0944
O ×4 at 0.6122 0.7336 0.9130
O ×4 at 0.7270 0.0697 0.0981
O ×2 at 0.0000 0.0000 0.3347
Volume 422.3 Å³ per formula unit, formation energy -78.17 eV per formula unit

---

PrB2ClO4
Space group P-1 (No. 2), 16 atoms in the conventional cell
Cell: a = 4.183 Å, b = 6.519 Å, c = 8.010 Å, α = 82.35 °, β = 89.06 °, γ = 72.14 °
Pr ×2 at 0.2112 0.0313 0.2223
B ×2 at 0.8313 0.6507 0.1463
B ×2 at 0.4347 0.4359 0.1950
Cl ×2 at 0.8536 0.7980 0.4572
O ×2 at 0.3657 0.7671 0.7882
O ×2 at 0.9049 0.5390 0.8240
O ×2 at 0.1615 0.1516 0.9212
O ×2 at 0.5155 0.6282 0.1819
Volume 103.0 Å³ per formula unit, formation energy -24.10 eV per formula unit

---

RbB6S2Cl6O4
Space group Pna2_1 (No. 33), 152 atoms in the conventional cell
Cell: a = 21.074 Å, b = 9.233 Å, c = 15.290 Å
Rb ×4 at 0.9304 0.7198 0.6599
Rb ×4 at 0.1875 0.7712 0.4160
B ×4 at 0.2943 0.4463 0.5747
B ×4 at 0.3448 0.3340 0.6384
B ×4 at 0.3692 0.3910 0.5329
B ×4 at 0.3019 0.3923 0.4632
B ×4 at 0.2354 0.3348 0.5261
B ×4 at 0.2618 0.2987 0.6348
B ×4 at 0.3833 0.2101 0.5671
B ×4 at 0.3566 0.2460 0.4588
B ×4 at 0.2735 0.2108 0.4542
B ×4 at 0.2493 0.1536 0.5606
B ×4 at 0.3170 0.1526 0.6299
B ×4 at 0.3242 0.0987 0.5183
S ×4 at 0.4386 0.6324 0.9252
S ×4 at 0.1183 0.6309 0.6610
S ×4 at 0.0546 0.0855 0.7166
S ×4 at 0.0026 0.6113 0.4065
Cl ×4 at 0.2792 0.6300 0.6054
Cl ×4 at 0.3829 0.4029 0.7340
Cl ×4 at 0.4328 0.5159 0.5169
Cl ×4 at 0.2963 0.5185 0.3752
Cl ×4 at 0.1571 0.4008 0.5034
Cl ×4 at 0.2118 0.3245 0.7281
Cl ×4 at 0.4618 0.1455 0.5897
Cl ×4 at 0.4082 0.2202 0.3677
Cl ×4 at 0.2353 0.1437 0.3582
Cl ×4 at 0.1864 0.0269 0.5765
Cl ×4 at 0.3242 0.0273 0.7184
Cl ×4 at 0.3391 0.9153 0.4864
O ×4 at 0.4209 0.4826 0.9221
O ×4 at 0.4354 0.7135 0.8452
O ×4 at 0.1234 0.7281 0.5882
O ×4 at 0.0558 0.5804 0.6829
O ×4 at 0.0357 0.9396 0.6972
O ×4 at 0.0400 0.1410 0.8018
O ×4 at 0.9940 0.6783 0.4901
O ×4 at 0.0658 0.6089 0.3716
Volume 371.9 Å³ per formula unit, formation energy -21.19 eV per formula unit